LiZ2OF3, Z = Mn, Fe, Co and Ni, space group Imm2 (No. 44) (calculated, machine-learned potential, ±0.03 eV/atom)

- LiMn2OF3: a 6.050 Å, b 12.636 Å, c 8.729 Å, volume per formula unit 83.4 Å³, formation energy from the elements -2.694 eV/atom
- LiFe2OF3: a 5.927 Å, b 12.359 Å, c 8.593 Å, volume per formula unit 78.7 Å³, formation energy from the elements -2.303 eV/atom
- LiCo2OF3: a 5.839 Å, b 12.256 Å, c 8.497 Å, volume per formula unit 76.0 Å³, formation energy from the elements -2.187 eV/atom
- LiNi2OF3: a 5.795 Å, b 12.040 Å, c 8.386 Å, volume per formula unit 73.1 Å³, formation energy from the elements -2.164 eV/atom

---

LiLF6, L = P, As, Sb and Bi, space group R-3 (No. 148) (±0.03 eV per atom)

compound,a (Å),c (Å),L–F distance (Å),energy of formation (eV per formula unit)
LiPF6,4.811,12.548,1.60,-23.83
LiAsF6,4.915,12.959,1.72,-20.73
LiSbF6,5.039,13.543,1.88,-21.64
LiBiF6,5.059,13.894,1.98,-17.70

---

Reaction energies between solids at 0 K

6 LiF + Y2S3 -> 3 Li2S + 2 YF3   85 ± 40 kJ/mol
2 SrTe + HfF4 -> 2 SrF2 + HfTe2   -29 ± 30 kJ/mol
3 BeBr2 + 2 NdN -> Be3N2 + 2 NdBr3   -612 ± 40 kJ/mol
Na2O + ZnS -> Na2S + ZnO   -108 ± 11 kJ/mol
2 SrO + ZrBr4 -> 2 SrBr2 + ZrO2   -637 ± 14 kJ/mol
4 RbCl + HfI4 -> 4 RbI + HfCl4   -97 ± 9 kJ/mol
6 LiI + Y2O3 -> 3 Li2O + 2 YI3   491 ± 30 kJ/mol
3 ZnBr2 + Al2Se3 -> 3 ZnSe + 2 AlBr3   -59 ± 40 kJ/mol
4 NaCl + ZrBr4 -> 4 NaBr + ZrCl4   -61 ± 9 kJ/mol
4 Li3N + 3 ZrF4 -> 12 LiF + Zr3N4   -2147 ± 100 kJ/mol

---

Crystal structures

Rb2LiScF6
Space group Fm-3m (No. 225), 40 atoms in the conventional cell
Cell: a = 8.264 Å
Rb ×8 at 0.7500 0.2500 0.7500; neighbours 12 F at 2.92 Å
Li ×4 at 0.5000 0.0000 0.0000; neighbours 6 F at 2.12 Å
Sc ×4 at 0.5000 0.0000 0.5000; neighbours 6 F at 2.02 Å
F ×24 at 0.5000 0.0000 0.7439; neighbours 1 Sc at 2.02 Å, 1 Li at 2.12 Å, 4 Rb at 2.92 Å
Volume 141.1 Å³ per formula unit, formation energy -36.19 eV per formula unit

Rb2LiTiF6
Space group I4/mmm (No. 139), 20 atoms in the conventional cell
Cell: a = 5.825 Å, c = 8.134 Å
Rb ×4 at 0.5000 0.0000 0.7500; neighbours 12 F at 2.89–2.91 Å
Li ×2 at 0.5000 0.5000 0.0000; neighbours 6 F at 2.11–2.15 Å
Ti ×2 at 0.5000 0.5000 0.5000; neighbours 6 F at 1.92–2.01 Å
F ×4 at 0.5000 0.5000 0.7362; neighbours 1 Ti at 1.92 Å, 1 Li at 2.15 Å, 4 Rb at 2.91 Å
F ×8 at 0.7564 0.7564 0.0000; neighbours 1 Ti at 2.01 Å, 1 Li at 2.11 Å, 4 Rb at 2.89 Å
Volume 138.0 Å³ per formula unit, formation energy -33.63 eV per formula unit

Rb2LiTlF6
Space group Fm-3m (No. 225), 40 atoms in the conventional cell
Cell: a = 8.414 Å
Rb ×8 at 0.2500 0.7500 0.7500; neighbours 12 F at 2.98 Å
Li ×4 at 0.0000 0.0000 0.5000; neighbours 6 F at 2.07 Å
Tl ×4 at 0.0000 0.5000 0.5000; neighbours 6 F at 2.14 Å
F ×24 at 0.0000 0.0000 0.2543; neighbours 1 Li at 2.07 Å, 1 Tl at 2.14 Å, 4 Rb at 2.98 Å
Volume 148.9 Å³ per formula unit, formation energy -26.66 eV per formula unit

Rb2LiVF6
Space group Fm-3m (No. 225), 40 atoms in the conventional cell
Cell: a = 8.154 Å
Rb ×8 at 0.2500 0.7500 0.2500; neighbours 12 F at 2.88 Å
Li ×4 at 0.5000 0.5000 0.0000; neighbours 6 F at 2.13 Å
V ×4 at 0.5000 0.0000 0.0000; neighbours 6 F at 1.94 Å
F ×24 at 0.5000 0.5000 0.7384; neighbours 1 V at 1.94 Å, 1 Li at 2.13 Å, 4 Rb at 2.88 Å
Volume 135.5 Å³ per formula unit, formation energy -31.99 eV per formula unit

LiRhF6
Space group R-3 (No. 148), 24 atoms in the conventional cell
Cell: a = 4.912 Å, c = 13.433 Å
Li ×3 at 0.3333 0.6667 0.1667; neighbours 6 F at 2.00 Å
Rh ×3 at 0.6667 0.3333 0.3333; neighbours 6 F at 1.85 Å
F ×18 at 0.3725 0.3566 0.2533; neighbours 1 Rh at 1.85 Å, 1 Li at 2.00 Å
Volume 93.6 Å³ per formula unit, formation energy -14.12 eV per formula unit

Li3RhF6
Space group R3 (No. 146), 30 atoms in the conventional cell
Cell: a = 4.990 Å, c = 13.659 Å
Li ×3 at 0.3333 0.6667 0.4529; neighbours 6 F at 1.89–2.25 Å
Li ×3 at 0.6667 0.3333 0.6333; neighbours 6 F at 1.93–2.10 Å
Li ×3 at 0.0000 0.0000 0.5018; neighbours 6 F at 1.95–2.08 Å
Rh ×3 at 0.3333 0.6667 0.6579; neighbours 6 F at 1.96–1.97 Å
F ×9 at 0.3211 0.0122 0.4022; neighbours 3 Li at 1.89–2.10 Å, 1 Rh at 1.97 Å
F ×9 at 0.6484 0.9772 0.5714; neighbours 3 Li at 1.93–2.25 Å, 1 Rh at 1.96 Å
Volume 98.2 Å³ per formula unit, formation energy -26.07 eV per formula unit

Li3RhF6
Space group Fm-3m (No. 225), 40 atoms in the conventional cell
Cell: a = 7.695 Å
Li ×8 at 0.7500 0.2500 0.2500
Li ×4 at 0.0000 0.0000 0.5000; neighbours 6 F at 1.91 Å
Rh ×4 at 0.0000 0.0000 0.0000; neighbours 6 F at 1.94 Å
F ×24 at 0.7521 0.0000 0.5000; neighbours 1 Li at 1.91 Å, 1 Rh at 1.94 Å
Volume 113.9 Å³ per formula unit, formation energy -23.70 eV per formula unit

LiSbF6
Space group R-3 (No. 148), 24 atoms in the conventional cell
Cell: a = 5.039 Å, c = 13.543 Å
Li ×3 at 0.0000 0.0000 0.5000; neighbours 6 F at 2.00 Å
Sb ×3 at 0.3333 0.6667 0.6667; neighbours 6 F at 1.88 Å
F ×18 at 0.3452 0.0511 0.4135; neighbours 1 Sb at 1.88 Å, 1 Li at 2.00 Å
Volume 99.3 Å³ per formula unit, formation energy -21.64 eV per formula unit

---

Lowest-energy products of mixtures of solids, 0 K

LiF + PbF4: no products of lower energy found
Cr2O3 + Bi2O3: no products of lower energy found
ZrTe2 + BeTe: no products of lower energy found
Eu2O3 + Sb2O5 -> 2 EuSbO4   -2.38 ± 0.2 eV
TiO2 + Au2O3: no products of lower energy found
Cr2Te3 + 2 Gd -> 2 Cr + Gd2Te3   -6.42 ± 0.3 eV
ZnTe + Sc2Te3: no products of lower energy found
KI + AsI3: no products of lower energy found
NdCl3 + AsCl3: no products of lower energy found
ScBr3 + CdBr2: no products of lower energy found

---

Bond lengths by coordination number

bond: Li–F, Na–F, K–F, Rb–F, Cs–F
neighbours: 6, 6, 6, 6, 6
average length, median (Å): 2.02, 2.29, 2.52, 2.60, 2.75
average length, middle 80% (Å): 1.99–2.08, 2.20–2.36, 2.43–2.67, 2.55–2.74, 2.70–2.94
crystals: 519, 294, 153, 93, 59
example: Li2MnOF3, Na2SbF5, KNa2RuF6, RbNa2CoF6, Cs3PrF6

---

Lowest-energy products of mixtures of solids, 0 K

LiF + Ta: no products of lower energy found
GeO2 + PbO2: no products of lower energy found
MnCl2 + PCl5: no products of lower energy found

---

Reaction energies between solids at 0 K

5 LiF + FeF3 ⟶ Li5FeF8
Formation energies (kJ/mol): LiF −619.85; FeF3 −996.54; Li5FeF8 −4039.11.
ΔE = 1×(−4039.11) − 5×(−619.85) − 1×(−996.54) ≈ 57 ± 10 kJ/mol

PbCl2 + 4 CsCl ⟶ Cs4PbCl6
Formation energies (kJ/mol): PbCl2 −358.7; CsCl −443.9; Cs4PbCl6 −2157.3.
ΔE = 1×(−2157.3) − 1×(−358.7) − 4×(−443.9) ≈ −23 ± 8 kJ/mol

SrI2 + RbI ⟶ RbSrI3
Formation energies (kJ/mol): SrI2 −568; RbI −333; RbSrI3 −909.
ΔE = 1×(−909) − 1×(−568) − 1×(−333) = −8 ± 4 kJ/mol

---

Lowest-energy products of mixtures of solids, 0 K

6 LiF + 4 RuF3 -> Ru + 3 Li2RuF6
Formation energies (kJ/mol): LiF -619.8; RuF3 -636.3; Ru 0.0; Li2RuF6 -2120.3.
ΔE = 1×(0.0) + 3×(-2120.3) − 6×(-619.8) − 4×(-636.3) ≈ -97 ± 50 kJ/mol

AcI3 + TbI3: no products of lower energy found

---

Reaction energies between solids at 0 K

LiF + KI -> LiI + KF   1.12 ± 0.03 eV
3 Ag2Se + 2 LaI3 -> 6 AgI + La2Se3   -0.14 ± 0.5 eV
3 BeF2 + 2 LuBr3 -> 3 BeBr2 + 2 LuF3   2.20 ± 0.12 eV
3 MgF2 + 2 ScI3 -> 3 MgI2 + 2 ScF3   -0.24 ± 0.12 eV